# Relaxed crystal structure (computed, ±0.7 kcal/mol per atom)

La19Ru8O48
Space group P1 (No. 1), 75 atoms in the conventional cell
Cell: a = 5.549 Å, b = 10.093 Å, c = 18.917 Å, α = 90.56 °, β = 90.90 °, γ = 90.10 °
La: neighbours 8 to 10 O at 2.29–3.39 Å
Ru: neighbours 6 O at 1.88–2.04 Å
O: neighbours 1 Ru at 1.88–2.04 Å, 2 to 5 La at 2.29–3.39 Å
Volume 1059.3 Å³ per formula unit, formation energy -4824 kcal/mol


# Relaxed crystal structures (±0.03 eV per atom)

### Sr6Zn3La4Ru2O20
Space group P1 (No. 1), 35 atoms in the conventional cell
Cell: a = 5.523 Å, b = 6.866 Å, c = 14.104 Å, α = 85.40 °, β = 78.73 °, γ = 66.31 °
Sr ×1 at 0.4437 0.7140 0.3991; neighbours 9 O at 2.49–2.84 Å
Sr ×1 at 0.1569 0.2859 0.3995; neighbours 9 O at 2.50–2.85 Å
Sr ×1 at 0.8471 0.7100 0.5979; neighbours 9 O at 2.39–2.98 Å
Sr ×1 at 0.2415 0.7143 0.8059; neighbours 9 O at 2.51–3.00 Å
Sr ×1 at 0.9599 0.2837 0.7960; neighbours 9 O at 2.51–3.05 Å
Sr ×1 at 0.3561 0.2823 0.0056; neighbours 9 O at 2.39–3.04 Å
La ×1 at 0.0449 0.7232 0.1919; neighbours 9 O at 2.31–2.87 Å
La ×1 at 0.7666 0.2799 0.1909; neighbours 9 O at 2.29–2.88 Å
La ×1 at 0.5762 0.2826 0.6007; neighbours 9 O at 2.28–3.04 Å
La ×1 at 0.6245 0.7274 0.0069; neighbours 9 O at 2.31–2.93 Å
Zn ×1 at 0.9951 0.0096 0.9995; neighbours 6 O at 1.97–2.22 Å
Zn ×1 at 0.3928 0.0151 0.2000; neighbours 6 O at 1.95–2.34 Å
Zn ×1 at 0.2087 0.9857 0.5999; neighbours 6 O at 2.00–2.18 Å
Ru ×1 at 0.8006 0.9989 0.3998; neighbours 6 O at 1.90–2.01 Å
Ru ×1 at 0.6018 0.9974 0.7999; neighbours 6 O at 1.90–2.02 Å
O ×1 at 0.1980 0.9979 0.1022; neighbours 2 Zn at 1.95–1.97 Å, 3 La at 2.52–2.55 Å, 1 Sr at 2.63 Å
O ×1 at 0.1849 0.6615 0.0028; neighbours 1 Zn at 2.19 Å, 2 Sr at 2.39–2.74 Å, 3 La at 2.65–2.93 Å
O ×1 at 0.7054 0.9921 0.1023; neighbours 2 Zn at 1.95–1.97 Å, 3 La at 2.51–2.59 Å, 1 Sr at 2.66 Å
O ×1 at 0.2145 0.3564 0.2034; neighbours 1 Zn at 2.15 Å, 3 La at 2.31–2.85 Å, 2 Sr at 2.75–2.78 Å
O ×1 at 0.6073 0.9996 0.3013; neighbours 1 Ru at 1.91 Å, 1 Zn at 2.00 Å, 2 Sr at 2.66 Å, 2 La at 2.67–2.69 Å
O ×1 at 0.5713 0.6436 0.1962; neighbours 4 La at 2.29–2.87 Å, 1 Zn at 2.34 Å, 1 Sr at 2.84 Å
O ×1 at 0.0913 0.9967 0.3007; neighbours 1 Ru at 1.91 Å, 1 Zn at 2.01 Å, 2 La at 2.64–2.68 Å, 2 Sr at 2.66–2.69 Å
O ×1 at 0.6459 0.3181 0.3986; neighbours 1 Ru at 2.01 Å, 3 Sr at 2.49–2.79 Å, 2 La at 2.80–2.88 Å
O ×1 at 0.9963 0.0007 0.4962; neighbours 1 Ru at 1.90 Å, 1 Zn at 2.02 Å, 1 La at 2.61 Å, 3 Sr at 2.64–2.67 Å
O ×1 at 0.9562 0.6829 0.3978; neighbours 1 Ru at 1.99 Å, 4 Sr at 2.50–2.79 Å, 1 La at 2.86 Å
O ×1 at 0.5059 0.0106 0.4983; neighbours 1 Ru at 1.90 Å, 1 Zn at 2.01 Å, 3 Sr at 2.63–2.73 Å, 1 La at 2.64 Å
O ×1 at 0.0027 0.3311 0.6045; neighbours 1 Zn at 2.18 Å, 3 Sr at 2.39–2.85 Å, 2 La at 2.52–3.04 Å
O ×1 at 0.4155 0.9901 0.7007; neighbours 1 Ru at 1.91 Å, 1 Zn at 2.00 Å, 3 Sr at 2.63–2.69 Å, 1 La at 2.70 Å
O ×1 at 0.3797 0.6438 0.5915; neighbours 1 Zn at 2.15 Å, 1 La at 2.28 Å, 4 Sr at 2.70–3.00 Å
O ×1 at 0.9028 0.9809 0.7031; neighbours 1 Ru at 1.90 Å, 1 Zn at 2.01 Å, 3 Sr at 2.61–2.70 Å, 1 La at 2.68 Å
O ×1 at 0.4529 0.3175 0.7862; neighbours 1 Ru at 2.02 Å, 4 Sr at 2.51–3.04 Å, 1 La at 2.58 Å
O ×1 at 0.7882 0.0095 0.8978; neighbours 1 Ru at 1.90 Å, 1 Zn at 2.00 Å, 3 Sr at 2.64–2.67 Å, 1 La at 2.71 Å
O ×1 at 0.7492 0.6811 0.8131; neighbours 1 Ru at 2.00 Å, 4 Sr at 2.51–2.98 Å, 1 La at 2.70 Å
O ×1 at 0.2996 0.0148 0.8960; neighbours 1 Ru at 1.90 Å, 1 Zn at 2.01 Å, 3 Sr at 2.60–2.66 Å, 1 La at 2.71 Å
O ×1 at 0.8158 0.3608 0.0138; neighbours 1 Zn at 2.22 Å, 2 La at 2.31–2.50 Å, 3 Sr at 2.79–3.05 Å
Volume 480.3 Å³ per formula unit, formation energy -94.49 eV per formula unit

---

### SrZnLaRuO6
Space group Pc (No. 7), 20 atoms in the conventional cell
Cell: a = 5.566 Å, b = 5.597 Å, c = 9.623 Å, β = 125.26 °
Sr ×2 at 0.2447 0.2185 0.7497; neighbours 12 O at 2.48–3.26 Å
La ×2 at 0.7569 0.2902 0.2487; neighbours 12 O at 2.41–3.37 Å
Zn ×2 at 0.4998 0.7558 0.9990; neighbours 6 O at 2.06–2.10 Å
Ru ×2 at 1.0000 0.7516 0.4998; neighbours 6 O at 1.93–1.95 Å
O ×2 at 0.3197 0.7613 0.7420; neighbours 1 Ru at 1.95 Å, 1 Zn at 2.06 Å, 2 La at 2.41–3.18 Å, 2 Sr at 2.60–3.07 Å
O ×2 at 0.6950 0.7333 0.2582; neighbours 1 Ru at 1.93 Å, 1 Zn at 2.07 Å, 2 Sr at 2.48–3.12 Å, 2 La at 2.51–3.14 Å
O ×2 at 0.7598 0.9529 0.5395; neighbours 1 Ru at 1.95 Å, 1 Zn at 2.06 Å, 2 La at 2.44–3.37 Å, 2 Sr at 2.70–2.77 Å
O ×2 at 0.2377 0.5392 0.4659; neighbours 1 Ru at 1.94 Å, 1 Zn at 2.10 Å, 2 Sr at 2.50–3.25 Å, 2 La at 2.65–2.75 Å
O ×2 at 0.1603 0.0323 0.4607; neighbours 1 Ru at 1.95 Å, 1 Zn at 2.08 Å, 2 La at 2.45–3.37 Å, 2 Sr at 2.72–2.75 Å
O ×2 at 0.8260 0.4783 0.5365; neighbours 1 Ru at 1.95 Å, 1 Zn at 2.09 Å, 2 Sr at 2.50–3.26 Å, 2 La at 2.63–2.77 Å
Volume 122.4 Å³ per formula unit, formation energy -23.80 eV per formula unit

---

### Sr3Zn2La3RuO12
Space group Cm (No. 8), 42 atoms in the conventional cell
Cell: a = 12.627 Å, b = 5.512 Å, c = 10.397 Å, β = 127.17 °
Sr ×2 at 0.1901 0.5000 0.6604; neighbours 9 O at 2.39–2.99 Å
Sr ×2 at 0.3564 0.0000 0.9999; neighbours 9 O at 2.48–2.88 Å
Sr ×2 at 0.1410 0.5000 0.9944; neighbours 9 O at 2.53–3.02 Å
La ×2 at 0.0348 0.0000 0.3464; neighbours 9 O at 2.28–2.81 Å
La ×2 at 0.8154 0.5000 0.3517; neighbours 9 O at 2.33–3.05 Å
La ×2 at 0.9647 0.0000 0.6545; neighbours 9 O at 2.32–2.79 Å
Zn ×2 at 0.1575 0.5000 0.3323; neighbours 5 O at 1.95–2.13 Å
Zn ×2 at 0.3274 0.0000 0.6677; neighbours 6 O at 1.97–2.23 Å
Ru ×2 at 0.5020 0.5000 0.0005; neighbours 6 O at 1.90–2.00 Å
O ×2 at 0.8581 0.0000 0.3540; neighbours 4 La at 2.28–2.81 Å, 1 Sr at 3.02 Å
O ×2 at 0.1522 0.0000 0.9844; neighbours 1 Ru at 2.00 Å, 3 Sr at 2.48–2.76 Å, 2 La at 2.75–3.05 Å
O ×2 at 0.9977 0.5000 0.6548; neighbours 1 Zn at 2.23 Å, 2 Sr at 2.39–2.83 Å, 3 La at 2.54–2.79 Å
O ×2 at 0.1494 0.0000 0.6573; neighbours 1 Zn at 2.18 Å, 2 La at 2.32–2.62 Å, 3 Sr at 2.80–2.88 Å
O ×2 at 0.9826 0.5000 0.3192; neighbours 1 Zn at 2.13 Å, 3 La at 2.33–2.81 Å, 2 Sr at 2.68–2.87 Å
O ×2 at 0.8536 0.0000 0.0200; neighbours 1 Ru at 2.00 Å, 4 Sr at 2.53–2.99 Å, 1 La at 2.72 Å
O ×4 at 0.5929 0.2586 0.1655; neighbours 1 Ru at 1.91 Å, 1 Zn at 2.00 Å, 2 La at 2.62–2.74 Å, 2 Sr at 2.62–2.77 Å
O ×4 at 0.4176 0.7441 0.8391; neighbours 1 Ru at 1.90 Å, 1 Zn at 2.00 Å, 3 Sr at 2.63–2.66 Å, 1 La at 2.69 Å
O ×4 at 0.2481 0.2481 0.4966; neighbours 2 Zn at 1.95–1.97 Å, 3 La at 2.53–2.58 Å, 1 Sr at 2.62 Å
Volume 288.3 Å³ per formula unit, formation energy -58.16 eV per formula unit

---

### Sr3ZnLaRuO8
Space group Amm2 (No. 38), 28 atoms in the conventional cell
Cell: a = 5.533 Å, b = 5.519 Å, c = 12.533 Å
Sr ×2 at 0.0000 0.5000 0.6439; neighbours 9 O at 2.37–2.79 Å
Sr ×2 at 0.5000 0.0000 0.6411; neighbours 9 O at 2.48–2.80 Å
Sr ×2 at 0.5000 0.5000 0.8569; neighbours 9 O at 2.49–2.78 Å
La ×2 at 0.0000 0.0000 0.8576; neighbours 9 O at 2.27–2.78 Å
Zn ×2 at 0.0000 0.0000 0.5018; neighbours 6 O at 2.01–2.19 Å
Ru ×2 at 0.5000 0.5000 0.5017; neighbours 6 O at 1.90–2.04 Å
O ×8 at 0.2551 0.7585 0.9978; neighbours 1 Ru at 1.90 Å, 1 Zn at 2.01 Å, 1 La at 2.62 Å, 3 Sr at 2.64–2.67 Å
O ×2 at 0.5000 0.0000 0.8389; neighbours 1 Ru at 2.04 Å, 3 Sr at 2.48–2.77 Å, 2 La at 2.78 Å
O ×2 at 0.0000 0.5000 0.8326; neighbours 1 Zn at 2.12 Å, 3 Sr at 2.37–2.78 Å, 2 La at 2.78 Å
O ×2 at 0.0000 0.0000 0.6762; neighbours 1 Zn at 2.19 Å, 1 La at 2.27 Å, 4 Sr at 2.79 Å
O ×2 at 0.5000 0.5000 0.6583; neighbours 1 Ru at 1.96 Å, 5 Sr at 2.49–2.77 Å
Volume 191.3 Å³ per formula unit, formation energy -36.31 eV per formula unit